Crystal structures (computed, ±0.05 eV/atom)

Li2TmIn
Space group Fm-3m (No. 225), 16 atoms in the conventional cell
Cell: a = 6.742 Å
Li ×8 at 0.2500 0.7500 0.2500; neighbours 4 In at 2.92 Å, 4 Tm at 2.92 Å
Tm ×4 at 0.5000 0.5000 0.5000; neighbours 8 Li at 2.92 Å, 6 In at 3.37 Å
In ×4 at 0.0000 0.0000 0.0000; neighbours 8 Li at 2.92 Å, 6 Tm at 3.37 Å
Volume 76.6 Å³ per formula unit, formation energy -0.323 eV/atom
Same arrangement of atoms: PmNdGa2, SrLaZn2, Mg2ErLu, AcTlTe2

---

SiO2
Space group P622 (No. 177), 36 atoms in the conventional cell
Cell: a = 12.529 Å, c = 3.759 Å
Si ×12 at 0.4560 0.3138 0.3425; neighbours 4 O at 1.61–1.72 Å, 1 Si at 2.45 Å
O ×6 at 0.5095 0.7547 0.0000; neighbours 2 Si at 1.72 Å
O ×6 at 0.6404 0.8202 0.5000; neighbours 2 Si at 1.61 Å
O ×6 at 0.4074 0.8149 0.5000; neighbours 2 Si at 1.63 Å
O ×6 at 0.0000 0.3877 0.5000; neighbours 2 Si at 1.65 Å
Volume 42.6 Å³ per formula unit, formation energy -2.325 eV/atom

---

SmCoGe3
Space group I4mm (No. 107), 10 atoms in the conventional cell
Cell: a = 4.241 Å, c = 9.775 Å
Sm ×2 at 0.5000 0.5000 0.0681; neighbours 12 Ge at 3.07–3.31 Å, 5 Co at 3.28–3.40 Å, 4 Sm at 4.24 Å
Co ×2 at 0.0000 0.0000 0.2325; neighbours 5 Ge at 2.25–2.31 Å, 5 Sm at 3.28–3.40 Å
Ge ×4 at 0.0000 0.5000 0.3275; neighbours 2 Co at 2.31 Å, 2 Ge at 2.72 Å, 4 Sm at 3.17–3.31 Å
Ge ×2 at 0.0000 0.0000 0.0021; neighbours 1 Co at 2.25 Å, 4 Ge at 2.72 Å, 4 Sm at 3.07 Å
Volume 87.9 Å³ per formula unit, formation energy -0.616 eV/atom
Same arrangement of atoms: UIrSi3, LaFeGe3, LaRuGe3, GdIrSi3

---

Dy12Ge5S28
Space group P1 (No. 1), 45 atoms in the conventional cell
Cell: a = 9.722 Å, b = 11.294 Å, c = 11.309 Å, α = 61.49 °, β = 64.54 °, γ = 64.53 °
Dy ×1 at 0.2289 0.9293 0.7022; neighbours 8 S at 2.76–3.01 Å
Dy ×1 at 0.2178 0.4682 0.1802; neighbours 8 S at 2.66–3.71 Å
Dy ×1 at 0.6486 0.7072 0.4237; neighbours 8 S at 2.66–3.67 Å
Dy ×1 at 0.6341 0.1877 0.9536; neighbours 8 S at 2.71–3.04 Å
Dy ×1 at 0.1357 0.7491 0.4650; neighbours 8 S at 2.68–3.65 Å
Dy ×1 at 0.1333 0.2327 0.0014; neighbours 8 S at 2.72–3.01 Å
Dy ×1 at 0.7810 0.0435 0.3052; neighbours 8 S at 2.65–3.06 Å
Dy ×1 at 0.7789 0.5740 0.7940; neighbours 8 S at 2.73–3.37 Å
Dy ×1 at 0.3676 0.3154 0.5400; neighbours 8 S at 2.75–3.36 Å
Dy ×1 at 0.3458 0.8077 0.0627; neighbours 8 S at 2.66–3.10 Å
Dy ×1 at 0.8571 0.2762 0.5025; neighbours 8 S at 2.75–3.33 Å
Dy ×1 at 0.8671 0.7650 0.0185; neighbours 8 S at 2.67–3.12 Å
Ge ×1 at 0.3339 0.0867 0.2540; neighbours 4 S at 2.17–2.23 Å
Ge ×1 at 0.3344 0.5784 0.7444; neighbours 4 S at 2.18–2.22 Å
Ge ×1 at 0.6667 0.0044 0.6645; neighbours 4 S at 2.18–2.22 Å
Ge ×1 at 0.6662 0.5035 0.1618; neighbours 4 S at 2.19–2.22 Å
Ge ×1 at 0.0017 0.2236 0.7766; neighbours 6 S at 2.37–2.48 Å
S ×1 at 0.3322 0.8964 0.4396; neighbours 1 Ge at 2.17 Å, 3 Dy at 2.85–2.88 Å
S ×1 at 0.3342 0.3931 0.9364; neighbours 1 Ge at 2.18 Å, 3 Dy at 2.86–2.89 Å
S ×1 at 0.6736 0.3085 0.3446; neighbours 1 Ge at 2.19 Å, 3 Dy at 2.84–2.90 Å
S ×1 at 0.6602 0.8219 0.8590; neighbours 1 Ge at 2.18 Å, 3 Dy at 2.86–2.95 Å
S ×1 at 0.1403 0.2173 0.5477; neighbours 1 Ge at 2.37 Å, 4 Dy at 2.76–3.71 Å
S ×1 at 0.1638 0.7360 0.9960; neighbours 4 Dy at 2.67–2.94 Å
S ×1 at 0.7348 0.9182 0.1840; neighbours 4 Dy at 2.65–3.01 Å
S ×1 at 0.7665 0.3854 0.7113; neighbours 1 Ge at 2.38 Å, 4 Dy at 2.77–3.67 Å
S ×1 at 0.0980 0.9489 0.2160; neighbours 4 Dy at 2.66–3.01 Å
S ×1 at 0.0971 0.4077 0.7327; neighbours 1 Ge at 2.39 Å, 4 Dy at 2.76–3.65 Å
S ×1 at 0.8423 0.7418 0.5171; neighbours 4 Dy at 2.68–3.06 Å
S ×1 at 0.8469 0.2351 0.0121; neighbours 1 Ge at 2.47 Å, 4 Dy at 2.72–3.37 Å
S ×1 at 0.2458 0.0652 0.8427; neighbours 1 Ge at 2.45 Å, 4 Dy at 2.77–3.36 Å
S ×1 at 0.2587 0.5603 0.3365; neighbours 4 Dy at 2.66–3.10 Å
S ×1 at 0.9053 0.0350 0.8120; neighbours 1 Ge at 2.48 Å, 4 Dy at 2.75–3.33 Å
S ×1 at 0.8991 0.5332 0.3099; neighbours 4 Dy at 2.66–3.12 Å
S ×1 at 0.0990 0.2447 0.2511; neighbours 1 Ge at 2.21 Å, 3 Dy at 2.76–2.87 Å
S ×1 at 0.0951 0.7284 0.7360; neighbours 1 Ge at 2.22 Å, 3 Dy at 2.82–3.11 Å
S ×1 at 0.4726 0.2170 0.2227; neighbours 1 Ge at 2.22 Å, 3 Dy at 2.85–3.05 Å
S ×1 at 0.4912 0.6973 0.7054; neighbours 1 Ge at 2.22 Å, 3 Dy at 2.76–2.91 Å
S ×1 at 0.4183 0.0452 0.0566; neighbours 1 Ge at 2.23 Å, 3 Dy at 2.71–3.02 Å
S ×1 at 0.4282 0.5434 0.5446; neighbours 1 Ge at 2.21 Å, 3 Dy at 2.89–2.97 Å
S ×1 at 0.9033 0.0117 0.5126; neighbours 1 Ge at 2.21 Å, 3 Dy at 2.77–2.98 Å
S ×1 at 0.9047 0.5091 0.0099; neighbours 1 Ge at 2.22 Å, 3 Dy at 2.80–2.97 Å
S ×1 at 0.5174 0.0355 0.5434; neighbours 1 Ge at 2.22 Å, 3 Dy at 2.80–3.01 Å
S ×1 at 0.5236 0.5394 0.0329; neighbours 1 Ge at 2.21 Å, 3 Dy at 2.77–2.96 Å
S ×1 at 0.5745 0.2040 0.7023; neighbours 1 Ge at 2.22 Å, 3 Dy at 2.79–3.04 Å
S ×1 at 0.5746 0.7011 0.2018; neighbours 1 Ge at 2.21 Å, 3 Dy at 2.79–2.93 Å
Volume 944.8 Å³ per formula unit, formation energy -1.761 eV/atom